Relaxed crystal structures (computed, ±5 kJ/mol per atom)

### Cs2Sb4S7
Space group P2_1/c (No. 14), 52 atoms in the conventional cell
Cell: a = 10.955 Å, b = 12.182 Å, c = 11.639 Å, β = 99.38 °
Cs ×4 at 0.9756 0.9257 0.3349; neighbours 10 S at 3.44–4.46 Å
Cs ×4 at 0.5449 0.4554 0.6929; neighbours 10 S at 3.47–4.48 Å
Sb ×4 at 0.6302 0.3410 0.0791; neighbours 3 S at 2.38–2.50 Å
Sb ×4 at 0.8055 0.1466 0.9522; neighbours 4 S at 2.47–2.73 Å
Sb ×4 at 0.8582 0.8562 0.9078; neighbours 3 S at 2.45–2.50 Å
Sb ×4 at 0.7028 0.6415 0.0547; neighbours 3 S at 2.36–2.51 Å
S ×4 at 0.7963 0.2280 0.1694; neighbours 2 Sb at 2.38–2.73 Å, 3 Cs at 3.48–4.46 Å
S ×4 at 0.5861 0.2047 0.9176; neighbours 2 Sb at 2.48–2.50 Å, 3 Cs at 3.51–4.00 Å
S ×4 at 0.8067 0.9745 0.0638; neighbours 2 Sb at 2.45 Å, 3 Cs at 3.44–4.48 Å
S ×4 at 0.7614 0.0065 0.7768; neighbours 2 Sb at 2.50–2.64 Å, 2 Cs at 3.45–3.49 Å
S ×4 at 0.6751 0.7377 0.8611; neighbours 2 Sb at 2.46–2.51 Å, 3 Cs at 3.57–4.10 Å
S ×4 at 0.9083 0.7030 0.1108; neighbours 1 Sb at 2.36 Å, 3 Cs at 3.63–3.75 Å
S ×4 at 0.7384 0.0369 0.4606; neighbours 2 Sb at 2.46–2.49 Å, 3 Cs at 3.46–3.64 Å
Volume 383.1 Å³ per formula unit, formation energy -839 kJ/mol

---

### Rb2Pd4U6S17
Space group P4/mnc (No. 128), 58 atoms in the conventional cell
Cell: a = 10.289 Å, c = 12.691 Å
Rb ×4 at 0.0000 0.0000 0.2212; neighbours 9 S at 3.28–3.54 Å
U ×8 at 0.1223 0.2415 0.5000; neighbours 7 S at 2.67–2.80 Å
U ×4 at 0.5000 0.0000 0.2500; neighbours 8 S at 2.76–2.87 Å
Pd ×8 at 0.4307 0.1452 0.5000; neighbours 4 S at 2.34–2.36 Å
S ×16 at 0.2790 0.0889 0.3682; neighbours 1 Pd at 2.36 Å, 3 U at 2.77–2.87 Å, 1 Rb at 3.54 Å
S ×16 at 0.0760 0.2889 0.1312; neighbours 1 Pd at 2.34 Å, 2 U at 2.67–2.76 Å, 1 Rb at 3.28 Å
S ×2 at 0.0000 0.0000 0.5000; neighbours 4 U at 2.79 Å, 2 Rb at 3.54 Å
Volume 671.8 Å³ per formula unit, formation energy -4084 kJ/mol
Same arrangement of atoms: Rb2Pt4U6Se17, Cs2Pd4U6S17

---

### Rb2Tc3Se6
Space group C2/c (No. 15), 88 atoms in the conventional cell
Cell: a = 17.513 Å, b = 10.020 Å, c = 12.389 Å, β = 91.38 °
Rb ×4 at 0.5000 0.1250 0.7500; neighbours 10 Se at 3.34–4.19 Å
Rb ×4 at 0.0000 0.2240 0.7500; neighbours 8 Se at 3.31–3.60 Å
Rb ×8 at 0.8889 0.2509 0.4802; neighbours 9 Se at 3.28–4.01 Å
Tc ×8 at 0.6600 0.3444 0.9749; neighbours 5 Se at 2.49–2.62 Å, 4 Tc at 2.63 Å
Tc ×8 at 0.7912 0.3245 0.8760; neighbours 5 Se at 2.47–2.61 Å, 4 Tc at 2.63–2.65 Å
Tc ×8 at 0.7112 0.1091 0.9174; neighbours 5 Se at 2.47–2.61 Å, 4 Tc at 2.63–2.65 Å
Se ×8 at 0.6636 0.4069 0.1697; neighbours 3 Tc at 2.47–2.52 Å, 2 Rb at 3.33–4.01 Å
Se ×8 at 0.7591 0.0436 0.5661; neighbours 3 Tc at 2.48–2.52 Å, 2 Rb at 3.28–3.35 Å
Se ×8 at 0.8316 0.2206 0.2189; neighbours 3 Tc at 2.47–2.50 Å, 2 Rb at 3.34–3.38 Å
Se ×8 at 0.9128 0.3674 0.9837; neighbours 3 Tc at 2.52 Å, 5 Rb at 3.60–4.19 Å
Se ×8 at 0.5324 0.5351 0.4196; neighbours 1 Se at 2.42 Å, 1 Tc at 2.62 Å, 4 Rb at 3.38–4.03 Å
Se ×8 at 0.8506 0.4193 0.7005; neighbours 2 Tc at 2.61 Å, 3 Rb at 3.29–3.38 Å
Volume 271.7 Å³ per formula unit, formation energy -903 kJ/mol

---

### BeYbO3
Space group R-3m (No. 166), 15 atoms in the conventional cell
Cell: a = 4.834 Å, c = 6.407 Å
Yb ×3 at 0.6667 0.3333 0.3333; neighbours 12 O at 2.42–2.55 Å
Be ×3 at 0.6667 0.3333 0.8333; neighbours 6 O at 1.76 Å
O ×9 at 0.5000 0.0000 0.0000; neighbours 2 Be at 1.76 Å, 4 Yb at 2.42–2.55 Å
Volume 43.2 Å³ per formula unit, formation energy -1231 kJ/mol
Same arrangement of atoms: MgLaO3

---

### TiFe2As
Space group Fm-3m (No. 225), 16 atoms in the conventional cell
Cell: a = 5.798 Å
Ti ×4 at 0.5000 0.0000 0.0000; neighbours 8 Fe at 2.51 Å, 6 As at 2.90 Å
Fe ×8 at 0.7500 0.7500 0.2500; neighbours 4 As at 2.51 Å, 4 Ti at 2.51 Å, 6 Fe at 2.90 Å
As ×4 at 0.0000 0.0000 0.0000; neighbours 8 Fe at 2.51 Å, 6 Ti at 2.90 Å
Volume 48.7 Å³ per formula unit, formation energy -121 kJ/mol
Same arrangement of atoms: ScNbRu2, WMn2Sn, Rh2NiSn, HoErPd2

---

### Li4Co5Te3O16
Space group P1 (No. 1), 28 atoms in the conventional cell
Cell: a = 6.060 Å, b = 6.061 Å, c = 9.711 Å, α = 88.25 °, β = 87.39 °, γ = 60.22 °
Li ×1 at 0.6609 0.6761 0.1253; neighbours 4 O at 1.91–2.18 Å
Li ×1 at 0.9872 0.0463 0.0145; neighbours 4 O at 1.75–2.08 Å
Li ×1 at 0.9599 0.9832 0.4956; neighbours 4 O at 1.84–1.96 Å
Li ×1 at 0.3450 0.3746 0.5970; neighbours 4 O at 1.97–2.11 Å
Co ×1 at 0.6480 0.6154 0.4637; neighbours 4 O at 1.92–2.05 Å
Co ×1 at 0.8510 0.3552 0.7812; neighbours 6 O at 2.04–2.16 Å
Co ×1 at 0.3480 0.3065 0.0245; neighbours 6 O at 2.04–2.38 Å
Co ×1 at 0.1596 0.1447 0.2858; neighbours 6 O at 2.06–2.14 Å
Co ×1 at 0.6484 0.1502 0.2837; neighbours 6 O at 1.86–2.21 Å
Te ×1 at 0.3587 0.8514 0.7831; neighbours 6 O at 1.98–2.19 Å
Te ×1 at 0.8532 0.8481 0.7924; neighbours 6 O at 1.87–1.98 Å
Te ×1 at 0.1547 0.6406 0.2812; neighbours 6 O at 1.91–1.95 Å
O ×1 at 0.2885 0.8016 0.3959; neighbours 1 Te at 1.95 Å, 1 Li at 1.96 Å, 2 Co at 2.02–2.10 Å
O ×1 at 0.5462 0.0037 0.6801; neighbours 2 Te at 1.98–2.01 Å, 1 Li at 2.11 Å
O ×1 at 0.6750 0.7002 0.9007; neighbours 2 Te at 1.97–2.05 Å, 1 Co at 2.16 Å, 1 Li at 2.18 Å
O ×1 at 0.0075 0.0097 0.6785; neighbours 1 Li at 1.84 Å, 2 Te at 1.95–2.14 Å, 1 Co at 2.09 Å
O ×1 at 0.9876 0.9631 0.1885; neighbours 1 Li at 1.75 Å, 1 Te at 1.91 Å, 2 Co at 1.99–2.12 Å
O ×1 at 0.8452 0.7858 0.3972; neighbours 1 Li at 1.95 Å, 1 Te at 1.95 Å, 2 Co at 2.01–2.21 Å
O ×1 at 0.5439 0.5463 0.6574; neighbours 1 Te at 2.03 Å, 2 Co at 2.05 Å, 1 Li at 2.06 Å
O ×1 at 0.0021 0.5557 0.6850; neighbours 1 Te at 1.87 Å, 1 Li at 1.97 Å, 1 Co at 2.04 Å
O ×1 at 0.1454 0.7068 0.9074; neighbours 2 Te at 1.93–2.19 Å, 1 Li at 2.08 Å, 1 Co at 2.38 Å
O ×1 at 0.8099 0.2784 0.3885; neighbours 1 Li at 1.86 Å, 3 Co at 1.87–2.07 Å
O ×1 at 0.0282 0.4802 0.1655; neighbours 1 Te at 1.92 Å, 1 Li at 1.99 Å, 2 Co at 2.11–2.14 Å
O ×1 at 0.4547 0.5004 0.1611; neighbours 1 Te at 1.93 Å, 1 Li at 2.02 Å, 2 Co at 2.12–2.19 Å
O ×1 at 0.3188 0.3340 0.3925; neighbours 1 Te at 1.94 Å, 2 Co at 2.00–2.14 Å, 1 Li at 2.03 Å
O ×1 at 0.1772 0.1596 0.8980; neighbours 1 Li at 1.92 Å, 1 Te at 1.98 Å, 2 Co at 2.10–2.11 Å
O ×1 at 0.4934 0.0281 0.1711; neighbours 3 Co at 1.86–2.06 Å, 1 Li at 1.91 Å
O ×1 at 0.7013 0.1541 0.8969; neighbours 1 Te at 1.91 Å, 1 Li at 1.93 Å, 2 Co at 2.12–2.20 Å
Volume 309.2 Å³ per formula unit, formation energy -3796 kJ/mol

Relaxed crystal structures (±0.07 eV per atom)

Li3V3P8O29
Space group P1 (No. 1), 86 atoms in the conventional cell
Cell: a = 9.458 Å, b = 9.508 Å, c = 14.046 Å, α = 84.62 °, β = 86.14 °, γ = 60.72 °
Li: neighbours 3 to 5 O at 1.86–2.37 Å
V: neighbours 6 O at 1.78–1.99 Å
P: neighbours 4 O at 1.46–1.60 Å
O: neighbours 1 to 2 P at 1.46–1.60 Å, 0 to 2 Li at 1.86–2.37 Å, 0 to 1 V at 1.78–1.99 Å
Volume 548.2 Å³ per formula unit, formation energy -101.51 eV per formula unit

MgV4O8F4
Space group P1 (No. 1), 17 atoms in the conventional cell
Cell: a = 5.015 Å, b = 5.130 Å, c = 9.170 Å, α = 76.08 °, β = 76.91 °, γ = 61.17 °
Mg ×1; neighbours 2 F at 1.97–2.02 Å, 4 O at 1.98–2.26 Å
V ×1; neighbours 4 O at 1.62–2.31 Å, 2 F at 1.93–2.02 Å
V ×1; neighbours 4 O at 1.65–2.20 Å, 2 F at 1.94–2.34 Å
V ×1; neighbours 4 O at 1.62–2.12 Å, 2 F at 1.94 Å
V ×1; neighbours 4 O at 1.64–2.36 Å, 2 F at 1.92–2.35 Å
O ×1; neighbours 2 V at 1.78–1.99 Å, 1 Mg at 1.98 Å
O ×1; neighbours 2 V at 1.65–1.95 Å
O ×1; neighbours 2 V at 1.68–2.31 Å, 1 Mg at 2.07 Å
O ×1; neighbours 2 V at 1.64–2.12 Å
O ×1; neighbours 2 V at 1.62–2.20 Å
O ×1; neighbours 2 V at 1.62–2.36 Å, 1 Mg at 2.26 Å
O ×1; neighbours 2 V at 1.65–1.99 Å
O ×1; neighbours 2 V at 1.78–1.90 Å, 1 Mg at 2.01 Å
F ×1; neighbours 2 V at 1.94 Å
F ×1; neighbours 2 V at 1.93–2.35 Å, 1 Mg at 2.02 Å
F ×1; neighbours 1 Mg at 1.97 Å, 2 V at 2.02–2.34 Å
F ×1; neighbours 2 V at 1.92–1.94 Å
Volume 198.9 Å³ per formula unit, formation energy -45.05 eV per formula unit

PuPa3
Space group I4/mmm (No. 139), 8 atoms in the conventional cell
Cell: a = 4.633 Å, c = 9.309 Å
Pu ×2; neighbours 14 Pa at 3.28–4.65 Å, 4 Pu at 4.63 Å
Pa ×4; neighbours 14 Pa at 3.28–4.65 Å, 4 Pu at 3.28 Å
Pa ×2; neighbours 6 Pu at 3.28–4.65 Å, 12 Pa at 3.28–4.63 Å
Volume 99.9 Å³ per formula unit, formation energy 0.09 eV per formula unit
Same arrangement of atoms: YU3, ThNp3